Relaxed crystal structure (computed, ±0.05 eV per atom)

### Cd3SbN
Space group Pnma (No. 62), 20 atoms in the conventional cell
Cell: a = 6.462 Å, b = 9.167 Å, c = 6.612 Å
Cd ×8 at 0.7394 0.5434 0.2385; neighbours 2 N at 2.34 Å, 3 Sb at 2.93–3.47 Å
Cd ×4 at 0.5127 0.7500 0.5762; neighbours 2 N at 2.35 Å, 3 Sb at 2.84–3.42 Å
Sb ×4 at 0.9905 0.7500 0.4951; neighbours 9 Cd at 2.84–3.47 Å
N ×4 at 0.0000 0.5000 0.0000; neighbours 6 Cd at 2.34 Å
Volume 97.9 Å³ per formula unit, formation energy 1.38 eV per formula unit